Relaxed crystal structure (calculated, ±3 kJ/mol per atom)

### Nd5Mo3O16
Space group Cc (No. 9), 192 atoms in the conventional cell
Cell: a = 15.466 Å, b = 15.462 Å, c = 10.929 Å, β = 90.00 °
Nd ×4 at 0.1282 0.1276 0.5014; neighbours 8 O at 2.33–2.54 Å
Nd ×4 at 0.2528 0.2488 0.7411; neighbours 8 O at 2.33–2.58 Å
Nd ×4 at 0.4974 0.2517 0.7510; neighbours 8 O at 2.28–2.63 Å
Nd ×4 at 0.3699 0.8725 0.9980; neighbours 8 O at 2.31–2.58 Å
Nd ×4 at 0.9996 0.2483 0.7450; neighbours 8 O at 2.27–2.61 Å
Nd ×4 at 0.2533 0.4993 0.2513; neighbours 8 O at 2.28–2.60 Å
Nd ×4 at 0.8715 0.1290 0.9986; neighbours 8 O at 2.35–2.54 Å
Nd ×4 at 0.2498 0.0018 0.2525; neighbours 8 O at 2.27–2.64 Å
Nd ×4 at 0.1284 0.3690 0.5021; neighbours 8 O at 2.32–2.57 Å
Nd ×4 at 0.2492 0.7518 0.7588; neighbours 8 O at 2.31–2.56 Å
Mo ×4 at 0.0007 0.4987 0.7501; neighbours 4 O at 1.77 Å
Mo ×4 at 0.3752 0.6241 0.4987; neighbours 4 O at 1.77 Å
Mo ×4 at 0.6251 0.1253 0.4999; neighbours 4 O at 1.78 Å
Mo ×4 at 0.3745 0.8749 0.5002; neighbours 4 O at 1.84 Å
Mo ×4 at 0.6242 0.3750 0.5012; neighbours 4 O at 1.77 Å
Mo ×4 at 0.0004 0.0002 0.2499; neighbours 4 O at 1.84 Å
O ×4 at 0.1180 0.2493 0.3701; neighbours 4 Nd at 2.28–2.37 Å
O ×4 at 0.4809 0.3975 0.6681; neighbours 1 Mo at 1.84 Å, 2 Nd at 2.44–2.54 Å
O ×4 at 0.6286 0.2067 0.3855; neighbours 1 Mo at 1.78 Å, 2 Nd at 2.58–2.61 Å
O ×4 at 0.1280 0.2091 0.1125; neighbours 1 Mo at 1.78 Å, 2 Nd at 2.54–2.60 Å
O ×4 at 0.2504 0.1180 0.6316; neighbours 4 Nd at 2.27–2.37 Å
O ×4 at 0.3559 0.0242 0.9147; neighbours 1 Mo at 1.84 Å, 2 Nd at 2.45–2.53 Å
O ×4 at 0.0977 0.4828 0.6651; neighbours 1 Mo at 1.78 Å, 2 Nd at 2.55–2.60 Å
O ×4 at 0.4762 0.1451 0.0835; neighbours 1 Mo at 1.84 Å, 2 Nd at 2.44–2.52 Å
O ×4 at 0.3764 0.2085 0.8795; neighbours 1 Mo at 1.84 Å, 2 Nd at 2.43–2.52 Å
O ×4 at 0.2482 0.3786 0.3706; neighbours 4 Nd at 2.28–2.37 Å
O ×4 at 0.3980 0.4818 0.3325; neighbours 1 Mo at 1.84 Å, 2 Nd at 2.42–2.53 Å
O ×4 at 0.6234 0.2505 0.1303; neighbours 4 Nd at 2.29–2.35 Å
O ×4 at 0.1359 0.9748 0.5798; neighbours 1 Mo at 1.77 Å, 2 Nd at 2.52–2.61 Å
O ×4 at 0.5183 0.0941 0.8365; neighbours 1 Mo at 1.77 Å, 2 Nd at 2.55–2.63 Å
O ×4 at 0.2922 0.1236 0.1217; neighbours 1 Mo at 1.84 Å, 2 Nd at 2.45–2.53 Å
O ×4 at 0.3805 0.2499 0.3672; neighbours 4 Nd at 2.27–2.38 Å
O ×4 at 0.3688 0.2931 0.1108; neighbours 1 Mo at 1.77 Å, 2 Nd at 2.55–2.58 Å
O ×4 at 0.4752 0.3634 0.9208; neighbours 1 Mo at 1.78 Å, 2 Nd at 2.53–2.56 Å
O ×4 at 0.2916 0.6280 0.3867; neighbours 1 Mo at 1.78 Å, 2 Nd at 2.55 Å
O ×4 at 0.2075 0.1311 0.8901; neighbours 1 Mo at 1.77 Å, 2 Nd at 2.54–2.63 Å
O ×4 at 0.3605 0.5250 0.5783; neighbours 1 Mo at 1.78 Å, 2 Nd at 2.54 Å
O ×4 at 0.2492 0.8771 0.8741; neighbours 4 Nd at 2.30–2.33 Å
O ×4 at 0.4846 0.0970 0.3379; neighbours 1 Mo at 1.78 Å, 2 Nd at 2.54–2.61 Å
O ×4 at 0.0253 0.1389 0.9210; neighbours 1 Mo at 1.78 Å, 2 Nd at 2.53–2.59 Å
O ×4 at 0.1025 0.0174 0.3324; neighbours 1 Mo at 1.84 Å, 2 Nd at 2.45–2.54 Å
O ×4 at 0.5258 0.1388 0.5793; neighbours 1 Mo at 1.78 Å, 2 Nd at 2.58–2.60 Å
O ×4 at 0.2074 0.6285 0.6136; neighbours 1 Mo at 1.78 Å, 2 Nd at 2.56–2.58 Å
O ×4 at 0.2510 0.6194 0.1311; neighbours 4 Nd at 2.28–2.37 Å
O ×4 at 0.3790 0.2484 0.6252; neighbours 4 Nd at 2.29–2.35 Å
O ×4 at 0.5165 0.3978 0.1669; neighbours 1 Mo at 1.84 Å, 2 Nd at 2.43–2.53 Å
O ×4 at 0.4068 0.9834 0.1607; neighbours 1 Mo at 1.77 Å, 2 Nd at 2.54–2.64 Å
O ×4 at 0.1397 0.4748 0.9224; neighbours 1 Mo at 1.78 Å, 2 Nd at 2.57–2.60 Å
Volume 326.7 Å³ per formula unit, formation energy -7065 kJ/mol

---

Relaxed crystal structures (±5 kJ/mol per atom)

Rh2As
Space group Fm-3m (No. 225), 12 atoms in the conventional cell
Cell: a = 5.661 Å
As ×4 at 0.0000 0.5000 0.5000; neighbours 8 Rh at 2.45 Å
Rh ×8 at 0.7500 0.2500 0.2500; neighbours 4 As at 2.45 Å, 6 Rh at 2.83 Å
Volume 45.4 Å³ per formula unit, formation energy -139 kJ/mol

---

Ta4Co
Space group P-1 (No. 2), 10 atoms in the conventional cell
Cell: a = 5.324 Å, b = 5.397 Å, c = 6.952 Å, α = 69.32 °, β = 77.59 °, γ = 62.52 °
Ta ×2 at 0.3362 0.7535 0.2962; neighbours 3 Co at 2.69–3.22 Å, 11 Ta at 2.73–3.29 Å
Ta ×2 at 0.8516 0.2686 0.2851; neighbours 3 Co at 2.71–3.21 Å, 11 Ta at 2.78–3.39 Å
Ta ×2 at 0.4438 0.2487 0.0970; neighbours 10 Ta at 2.73–3.25 Å, 4 Co at 2.74–3.26 Å
Ta ×2 at 0.2532 0.2443 0.5052; neighbours 2 Co at 2.67–3.22 Å, 12 Ta at 2.74–3.27 Å
Co ×2 at 0.9417 0.7580 0.1073; neighbours 12 Ta at 2.67–3.26 Å, 2 Co at 2.79–3.36 Å
Volume 82.7 Å³ per formula unit, formation energy -1 kJ/mol

---

ZnCoSi2O6
Space group C2/c (No. 15), 40 atoms in the conventional cell
Cell: a = 9.681 Å, b = 9.094 Å, c = 5.283 Å, β = 110.75 °
Zn ×4 at 0.5000 0.7365 0.7500; neighbours 4 O at 1.93–2.02 Å
Co ×4 at 0.5000 0.6013 0.2500; neighbours 6 O at 2.04–2.23 Å
Si ×8 at 0.6964 0.9152 0.2317; neighbours 4 O at 1.61–1.63 Å
O ×8 at 0.6423 0.9730 0.4731; neighbours 2 Si at 1.63 Å
O ×8 at 0.6209 0.7586 0.1264; neighbours 1 Si at 1.61 Å, 1 Zn at 1.93 Å, 1 Co at 2.09 Å
O ×8 at 0.8762 0.0838 0.8493; neighbours 1 Si at 1.63 Å, 1 Zn at 2.02 Å, 2 Co at 2.04–2.23 Å
Volume 108.7 Å³ per formula unit, formation energy -2450 kJ/mol

---

MoWTe2Se2
Space group P-3m1 (No. 164), 12 atoms in the conventional cell
Cell: a = 3.387 Å, c = 35.725 Å
Te ×2 at 0.3333 0.6667 0.8309; neighbours 3 Mo at 2.69 Å
Te ×2 at 0.6667 0.3333 0.2727; neighbours 3 Mo at 2.69 Å
Mo ×2 at 0.3333 0.6667 0.2209; neighbours 6 Te at 2.69 Å, 6 Mo at 3.39 Å
W ×2 at 0.3333 0.6667 0.5894; neighbours 6 Se at 2.55 Å
Se ×2 at 0.3333 0.6667 0.4563; neighbours 3 W at 2.55 Å
Se ×2 at 0.6667 0.3333 0.6352; neighbours 3 W at 2.55 Å
Volume 177.4 Å³ per formula unit, formation energy -251 kJ/mol